Crystal structures of LiNiAsO4 (computed, machine-learned potential, ±1.1 kcal/mol)

A) Pnma, 72.8 Å³ per formula unit, energy above the lowest 0.5 kcal/mol; a = 10.244 Å, b = 5.883 Å, c = 4.833 Å
   Li (0.000, 0.500, 0.500): 6 O at 2.07–2.19 Å
   Ni (0.728, 0.750, 0.493): 6 O at 2.03–2.15 Å
   As (0.406, 0.750, 0.566): 4 O at 1.67–1.70 Å
   O (0.904, 0.750, 0.279): 1 As at 1.67 Å, 2 Li at 2.07 Å, 1 Ni at 2.08 Å
   O (0.943, 0.250, 0.205): 1 As at 1.69 Å, 1 Ni at 2.03 Å, 2 Li at 2.13 Å
   O (0.330, 0.972, 0.726): 1 As at 1.70 Å, 2 Ni at 2.04–2.15 Å, 1 Li at 2.19 Å

B) Imma, 66.4 Å³ per formula unit, energy above the lowest 0.0 kcal/mol; a = 5.651 Å, b = 5.845 Å, c = 8.046 Å
   Li (0.750, 0.250, 0.250): 6 O at 2.04–2.08 Å
   Ni (0.000, 0.500, 0.000): 6 O at 2.04 Å
   As (0.000, 0.750, 0.370): 4 O at 1.68–1.71 Å
   O (0.756, 0.750, 0.496): 1 As at 1.71 Å, 1 Li at 2.04 Å, 2 Ni at 2.06 Å
   O (0.500, 0.489, 0.754): 1 As at 1.68 Å, 1 Ni at 2.04 Å, 2 Li at 2.08 Å


Crystal structures of Na5Ni2C4AsO16 (±18 kJ/mol)

A) P-1, 318.5 Å³ per formula unit, energy above the lowest 0.0 kJ/mol
   Na: 6 to 8 O at 2.17–3.02 Å
   Ni: 6 O at 1.89–2.23 Å
   As: 4 O at 1.65–1.89 Å
   C: 3 O at 1.25–1.32 Å
   O: 0 to 1 C at 1.25–1.32 Å, 0 to 1 Ni at 1.89–2.23 Å, 1 to 3 Na at 2.17–3.02 Å, 0 to 1 As at 1.65–1.89 Å, 0 to 1 O at 1.50 Å

B) P1, 323.5 Å³ per formula unit, energy above the lowest 38.6 kJ/mol
   Na: 6 to 8 O at 2.22–3.04 Å
   Ni: 6 O at 1.86–2.16 Å
   As: 4 O at 1.65–1.71 Å
   C: 3 O at 1.26–1.31 Å
   O: 0 to 1 C at 1.26–1.31 Å, 0 to 1 Ni at 1.86–2.16 Å, 1 to 4 Na at 2.22–3.04 Å, 0 to 1 As at 1.65–1.71 Å


Relaxed crystal structures (±0.05 eV/atom)

### CoNiAs
Space group P-62m (No. 189), 9 atoms in the conventional cell
Cell: a = 6.063 Å, c = 3.415 Å
Co ×3 at 0.3947 0.3947 0.0000
Ni ×3 at 0.7402 0.7402 0.5000
As ×2 at 0.6667 0.3333 0.5000
As ×1 at 0.0000 0.0000 0.0000
Volume 36.2 Å³ per formula unit, formation energy -0.264 eV/atom

### PmSn3
Space group Pm-3m (No. 221), 4 atoms in the conventional cell
Cell: a = 4.667 Å
Pm ×1 at 0.0000 0.0000 0.0000
Sn ×3 at 0.0000 0.5000 0.5000
Volume 101.6 Å³ per formula unit, formation energy -0.603 eV/atom

### AgCuF3
Space group P4/mmm (No. 123), 5 atoms in the conventional cell
Cell: a = 3.800 Å, c = 4.305 Å
Cu ×1 at 0.5000 0.5000 0.0000
Ag ×1 at 0.0000 0.0000 0.5000
F ×2 at 0.0000 0.5000 0.0000
F ×1 at 0.5000 0.5000 0.5000
Volume 62.2 Å³ per formula unit, formation energy -1.518 eV/atom

### KCa2Nb3O10
Space group Cmc2_1 (No. 36), 64 atoms in the conventional cell
Cell: a = 3.898 Å, b = 28.908 Å, c = 7.739 Å
K ×4 at 0.0000 0.7556 0.7494
Ca ×4 at 0.5000 0.5732 0.2654
Ca ×4 at 0.5000 0.5785 0.7505
Nb ×4 at 0.5000 0.9987 0.4997
Nb ×4 at 0.0000 0.6448 0.4960
Nb ×4 at 0.5000 0.8566 0.5061
O ×4 at 0.0000 0.7044 0.4519
O ×4 at 0.5000 0.7968 0.5459
O ×4 at 0.0000 0.5645 0.5494
O ×4 at 0.5000 0.9351 0.4277
O ×4 at 0.0000 0.6199 0.2505
O ×4 at 0.5000 0.6290 0.4960
O ×4 at 0.0000 0.8726 0.5060
O ×4 at 0.0000 0.6450 0.7489
O ×4 at 0.0000 0.5194 0.2348
O ×4 at 0.5000 0.5012 0.4669
Volume 218.0 Å³ per formula unit, formation energy -3.046 eV/atom

### Na7Fe4As6O24
Space group R-3c (No. 167), 246 atoms in the conventional cell
Cell: a = 13.737 Å, c = 18.300 Å
Na ×6 at 0.3333 0.6667 0.1667
Na ×36 at 0.1076 0.6488 0.1135
Fe ×6 at 0.3333 0.6667 0.9167
Fe ×18 at 0.1142 0.6667 0.9167
As ×36 at 0.5298 0.6786 0.0210
O ×36 at 0.4678 0.9392 0.3538
O ×36 at 0.6584 0.9451 0.3225
O ×36 at 0.4038 0.8107 0.4795
O ×36 at 0.1946 0.5012 0.1060
Volume 498.4 Å³ per formula unit, formation energy -1.820 eV/atom

### CaScTl2
Space group P4/mmm (No. 123), 4 atoms in the conventional cell
Cell: a = 5.224 Å, c = 3.627 Å
Ca ×1 at 0.0000 0.0000 0.5000
Sc ×1 at 0.5000 0.5000 0.5000
Tl ×2 at 0.5000 0.0000 0.0000
Volume 99.0 Å³ per formula unit, formation energy -0.419 eV/atom

### C2H8NO2PS
Space group P2_1/c (No. 14), 60 atoms in the conventional cell
Cell: a = 5.399 Å, b = 9.133 Å, c = 13.623 Å, β = 101.27 °
P ×4 at 0.4024 0.8562 0.3644
H ×4 at 0.6428 0.1576 0.3154
H ×4 at 0.3131 0.6836 0.6070
H ×4 at 0.8842 0.9682 0.0921
H ×4 at 0.0068 0.9238 0.3900
H ×4 at 0.4033 0.2949 0.3033
H ×4 at 0.2472 0.9850 0.4815
H ×4 at 0.9997 0.6487 0.4174
H ×4 at 0.9527 0.4198 0.7003
C ×4 at 0.8824 0.0799 0.1199
C ×4 at 0.3939 0.7257 0.6808
S ×4 at 0.4440 0.6398 0.4104
N ×4 at 0.8057 0.0531 0.5899
O ×4 at 0.2734 0.6471 0.7503
O ×4 at 0.6590 0.5799 0.8895
Volume 164.7 Å³ per formula unit, formation energy -0.571 eV/atom

### GaH15N5Cl3
Space group Pnma (No. 62), 96 atoms in the conventional cell
Cell: a = 13.290 Å, b = 10.481 Å, c = 6.582 Å
Ga ×4 at 0.3976 0.2500 0.3082
H ×4 at 0.2226 0.2500 0.4966
H ×8 at 0.3057 0.1711 0.6326
H ×4 at 0.4781 0.2500 0.9302
H ×8 at 0.5489 0.1717 0.0921
H ×4 at 0.2128 0.2500 0.1413
H ×8 at 0.2925 0.1711 0.0007
H ×8 at 0.4751 0.0222 0.2898
H ×8 at 0.3803 0.0163 0.4479
H ×8 at 0.3601 0.0131 0.2018
N ×4 at 0.2952 0.2500 0.5437
N ×4 at 0.5035 0.2500 0.0764
N ×4 at 0.2851 0.2500 0.0910
N ×8 at 0.4033 0.0536 0.3124
Cl ×4 at 0.5296 0.2500 0.5541
Cl ×8 at 0.1532 0.0073 0.3221
Volume 229.2 Å³ per formula unit, formation energy -0.619 eV/atom


Relaxed crystal structures (±1.2 kcal/mol per atom)

### NiH3As3OF18
Space group Pnma (No. 62), 104 atoms in the conventional cell
Cell: a = 10.406 Å, b = 13.673 Å, c = 9.129 Å
Ni ×4 at 0.5000 0.5000 0.0000; neighbours 6 F at 1.97–2.01 Å
As ×8 at 0.7021 0.5513 0.6902; neighbours 6 F at 1.69–1.77 Å
As ×4 at 0.4789 0.2500 0.8837; neighbours 6 F at 1.69–1.78 Å
H ×8 at 0.6201 0.1921 0.4240; neighbours 1 O at 0.98 Å
H ×4 at 0.0113 0.7500 0.9595; neighbours 1 O at 0.98 Å
O ×4 at 0.0821 0.2500 0.0298; neighbours 3 H at 0.98 Å
F ×8 at 0.1316 0.6439 0.9056; neighbours 1 As at 1.71 Å
F ×8 at 0.9770 0.1197 0.6173; neighbours 1 As at 1.78 Å, 1 Ni at 1.97 Å
F ×8 at 0.7267 0.9619 0.2883; neighbours 1 As at 1.69 Å
F ×8 at 0.4241 0.4388 0.1802; neighbours 1 As at 1.77 Å, 1 Ni at 2.01 Å
F ×8 at 0.6724 0.0496 0.0610; neighbours 1 As at 1.76 Å, 1 Ni at 2.00 Å
F ×8 at 0.7867 0.8627 0.7891; neighbours 1 As at 1.72 Å
F ×4 at 0.0857 0.7500 0.2133; neighbours 1 As at 1.69 Å
F ×4 at 0.8284 0.2500 0.5421; neighbours 1 As at 1.71 Å
F ×4 at 0.4591 0.7500 0.9433; neighbours 1 As at 1.71 Å
F ×8 at 0.3822 0.5321 0.4079; neighbours 1 As at 1.69 Å
F ×4 at 0.6288 0.2500 0.8130; neighbours 1 As at 1.69 Å
Volume 324.7 Å³ per formula unit, formation energy -1262 kcal/mol

---

### LiMg30CrO32
Space group P4/mmm (No. 123), 64 atoms in the conventional cell
Cell: a = 8.363 Å, c = 8.358 Å
Li ×1 at 0.0000 0.0000 0.0000; neighbours 6 O at 2.14–2.16 Å
Mg ×2 at 0.0000 0.5000 0.0000; neighbours 6 O at 2.02–2.17 Å
Mg ×1 at 0.0000 0.0000 0.5000; neighbours 6 O at 2.04–2.11 Å
Mg ×2 at 0.0000 0.5000 0.5000; neighbours 6 O at 2.08–2.11 Å
Mg ×1 at 0.5000 0.5000 0.5000; neighbours 6 O at 2.07–2.16 Å
Mg ×4 at 0.2447 0.2447 0.0000; neighbours 6 O at 2.05–2.14 Å
Mg ×4 at 0.2487 0.2487 0.5000; neighbours 6 O at 2.08–2.10 Å
Mg ×8 at 0.0000 0.2462 0.2473; neighbours 6 O at 2.06–2.12 Å
Mg ×8 at 0.5000 0.2474 0.2510; neighbours 6 O at 2.07–2.11 Å
Cr ×1 at 0.5000 0.5000 0.0000; neighbours 6 O at 2.01 Å
O ×2 at 0.0000 0.0000 0.2556; neighbours 5 Mg at 2.04–2.06 Å, 1 Li at 2.14 Å
O ×4 at 0.0000 0.5000 0.2496; neighbours 6 Mg at 2.07–2.12 Å
O ×2 at 0.5000 0.5000 0.2422; neighbours 1 Cr at 2.02 Å, 5 Mg at 2.11–2.16 Å
O ×8 at 0.2510 0.2510 0.2496; neighbours 6 Mg at 2.08–2.10 Å
O ×4 at 0.0000 0.2584 0.0000; neighbours 5 Mg at 2.02–2.07 Å, 1 Li at 2.16 Å
O ×4 at 0.5000 0.2593 0.0000; neighbours 1 Cr at 2.01 Å, 5 Mg at 2.10–2.17 Å
O ×4 at 0.0000 0.2518 0.5000; neighbours 6 Mg at 2.08–2.11 Å
O ×4 at 0.5000 0.2524 0.5000; neighbours 6 Mg at 2.07–2.11 Å
Volume 584.6 Å³ per formula unit, formation energy -4540 kcal/mol

---

### CsCoCrF6
Space group Imma (No. 74), 36 atoms in the conventional cell
Cell: a = 7.275 Å, b = 7.284 Å, c = 10.351 Å
Cs ×4 at 0.0000 0.7500 0.6221; neighbours 18 F at 3.07–3.73 Å
Cr ×4 at 0.5000 0.5000 0.5000; neighbours 6 F at 1.89–1.92 Å
Co ×4 at 0.2500 0.2500 0.7500; neighbours 6 F at 1.98–2.04 Å
F ×4 at 0.5000 0.7500 0.5577; neighbours 2 Cr at 1.92 Å, 3 Cs at 3.31–3.70 Å
F ×4 at 0.0000 0.2500 0.6741; neighbours 2 Co at 1.98 Å, 3 Cs at 3.07–3.68 Å
F ×16 at 0.8139 0.4547 0.8769; neighbours 1 Cr at 1.89 Å, 1 Co at 2.04 Å, 3 Cs at 3.14–3.73 Å
Volume 137.1 Å³ per formula unit, formation energy -593 kcal/mol


Isostructural QNiAs, Q = La, Pr, Nd, Dy, Ho, Er, Tm and Yb, P6_3/mmc (No. 194) (±0.05 eV/atom)

compound,a (Å),c (Å),formation energy from the elements (eV/atom)
LaNiAs,4.157,16.294,-1.183
PrNiAs,4.115,15.853,-1.202
NdNiAs,4.102,15.738,-1.203
DyNiAs,4.045,15.093,-1.197
HoNiAs,4.038,14.990,-1.195
ErNiAs,4.028,14.916,-1.189
TmNiAs,4.023,14.839,-1.169
YbNiAs,4.020,15.187,-0.961


Relaxed crystal structure (±0.03 eV per atom)

### NiAs2O6
Space group P-31m (No. 162), 9 atoms in the conventional cell
Cell: a = 4.744 Å, c = 4.407 Å
Ni ×1 at 0.0000 0.0000 0.0000
As ×2 at 0.3333 0.6667 0.5000
O ×6 at 0.3622 0.3622 0.7265
Volume 85.9 Å³ per formula unit, formation energy -13.22 eV per formula unit